Relaxed crystal structures (calculated, from a machine-learned potential, ±0.03 eV per atom)

### Rb3DyO3
Space group P2_1/c (No. 14), 28 atoms in the conventional cell
Cell: a = 7.660 Å, b = 7.294 Å, c = 11.804 Å, β = 92.64 °
Rb ×4 at 0.1447 0.8412 0.5773; neighbours 4 O at 2.75–2.94 Å
Rb ×4 at 0.5714 0.1267 0.6648; neighbours 6 O at 2.76–3.57 Å
Rb ×4 at 0.1172 0.3050 0.6887; neighbours 5 O at 2.70–3.32 Å
Dy ×4 at 0.6605 0.5953 0.5720; neighbours 4 O at 2.09–2.21 Å
O ×4 at 0.7614 0.8622 0.5568; neighbours 1 Dy at 2.11 Å, 6 Rb at 2.76–3.57 Å
O ×4 at 0.3787 0.5455 0.5919; neighbours 2 Dy at 2.20 Å, 4 Rb at 2.80–3.48 Å
O ×4 at 0.7950 0.4513 0.7017; neighbours 1 Dy at 2.09 Å, 5 Rb at 2.70–3.52 Å
Volume 164.7 Å³ per formula unit, formation energy −15.08 eV per formula unit

### RbDyO3
Space group Pm-3m (No. 221), 5 atoms in the conventional cell
Cell: a = 4.309 Å
Rb ×1 at 0.0000 0.0000 0.0000; neighbours 12 O at 3.05 Å
Dy ×1 at 0.5000 0.5000 0.5000; neighbours 6 O at 2.15 Å
O ×3 at 0.5000 0.5000 0.0000; neighbours 2 Dy at 2.15 Å, 4 Rb at 3.05 Å
Volume 80.0 Å³ per formula unit, formation energy −10.46 eV per formula unit
Same arrangement of atoms: LaZrO3, RbUO3, SrTiO3, SrRuO3

### RbDyS2O9
Space group P2_1/c (No. 14), 52 atoms in the conventional cell
Cell: a = 9.793 Å, b = 8.887 Å, c = 10.226 Å, β = 118.20 °
Rb ×4 at 0.2601 0.7297 0.2703; neighbours 11 O at 2.77–3.68 Å
Dy ×4 at 0.7552 0.6412 0.0101; neighbours 9 O at 2.32–2.68 Å
S ×4 at 0.5579 0.8622 0.6667; neighbours 4 O at 1.47 Å
S ×4 at 0.9564 0.8354 0.3589; neighbours 4 O at 1.46 Å
O ×4 at 0.0304 0.2541 0.0094; neighbours 1 S at 1.48 Å, 1 Dy at 2.39 Å, 1 Rb at 2.93 Å
O ×4 at 0.5831 0.7754 0.7984; neighbours 1 S at 1.47 Å, 1 Dy at 2.35 Å, 1 Rb at 3.04 Å
O ×4 at 0.9403 0.7300 0.2423; neighbours 1 S at 1.46 Å, 1 Dy at 2.34 Å, 1 Rb at 3.01 Å
O ×4 at 0.8175 0.5692 0.8099; neighbours 1 S at 1.48 Å, 1 Dy at 2.48 Å, 1 Rb at 2.78 Å
O ×4 at 0.7516 0.9421 0.0269; neighbours 1 Dy at 2.68 Å, 1 Rb at 3.33 Å
O ×4 at 0.5472 0.7617 0.5466; neighbours 1 S at 1.48 Å, 1 Dy at 2.40 Å, 1 Rb at 2.91 Å
O ×4 at 0.6889 0.9630 0.6982; neighbours 1 S at 1.47 Å, 1 Dy at 2.48 Å, 1 Rb at 2.77 Å
O ×4 at 0.4128 0.9464 0.6178; neighbours 1 S at 1.47 Å, 1 Dy at 2.32 Å, 2 Rb at 3.05–3.68 Å
O ×4 at 0.9040 0.4260 0.1013; neighbours 1 S at 1.47 Å, 1 Dy at 2.32 Å, 2 Rb at 3.06–3.63 Å
Volume 196.1 Å³ per formula unit, formation energy −25.93 eV per formula unit

### RbDyW2O8
Space group P2_1/c (No. 14), 48 atoms in the conventional cell
Cell: a = 8.816 Å, b = 10.238 Å, c = 7.929 Å, β = 98.58 °
Rb ×4 at 0.5121 0.7856 0.5737; neighbours 10 O at 2.77–3.59 Å
Dy ×4 at 0.0640 0.2739 0.0208; neighbours 8 O at 2.24–2.74 Å
W ×4 at 0.8335 0.4848 0.3228; neighbours 6 O at 1.72–2.68 Å
W ×4 at 0.2280 0.5122 0.2876; neighbours 6 O at 1.73–2.42 Å
O ×4 at 0.9908 0.1102 0.7481; neighbours 2 W at 1.86–2.42 Å, 2 Dy at 2.33–2.74 Å
O ×4 at 0.0965 0.8972 0.9527; neighbours 3 W at 2.01–2.68 Å, 1 Dy at 2.28 Å
O ×4 at 0.2761 0.3741 0.1645; neighbours 1 W at 1.80 Å, 1 Dy at 2.28 Å, 2 Rb at 2.99–3.05 Å
O ×4 at 0.8651 0.1162 0.3797; neighbours 1 W at 1.80 Å, 1 Dy at 2.24 Å, 1 Rb at 3.55 Å
O ×4 at 0.3325 0.5932 0.7647; neighbours 1 W at 1.72 Å, 3 Rb at 2.98–3.59 Å
O ×4 at 0.5982 0.4106 0.6522; neighbours 1 W at 1.73 Å, 2 Rb at 2.77–2.82 Å
O ×4 at 0.2311 0.1002 0.0003; neighbours 2 W at 1.98–2.04 Å, 1 Dy at 2.33 Å, 1 Rb at 3.08 Å
O ×4 at 0.8417 0.6355 0.2047; neighbours 1 W at 1.81 Å, 2 Dy at 2.28–2.63 Å, 1 Rb at 3.04 Å
Volume 176.9 Å³ per formula unit, formation energy −32.53 eV per formula unit

### DyRe3O16
Space group Pna2_1 (No. 33), 80 atoms in the conventional cell
Cell: a = 14.853 Å, b = 8.581 Å, c = 10.431 Å
Dy ×4 at 0.6601 0.7526 0.2582; neighbours 9 O at 2.28–2.77 Å
Re ×4 at 0.6611 0.0667 0.9679; neighbours 4 O at 1.70–1.76 Å
Re ×4 at 0.8097 0.0774 0.4160; neighbours 4 O at 1.71–1.76 Å
Re ×4 at 0.9165 0.7673 0.1182; neighbours 4 O at 1.70–1.76 Å
O ×4 at 0.5896 0.0001 0.8523; neighbours 1 Re at 1.70 Å
O ×4 at 0.6646 0.9360 0.0981; neighbours 1 Re at 1.76 Å, 1 Dy at 2.30 Å
O ×4 at 0.8778 0.7424 0.5200; neighbours 1 Re at 1.70 Å
O ×4 at 0.7686 0.0961 0.9037; neighbours 1 Re at 1.75 Å, 1 Dy at 2.29 Å
O ×4 at 0.9032 0.0389 0.3265; neighbours 1 Re at 1.71 Å
O ×4 at 0.7345 0.7504 0.8649; neighbours 1 Re at 1.71 Å
O ×4 at 0.7295 0.9311 0.3911; neighbours 1 Re at 1.75 Å, 1 Dy at 2.31 Å
O ×4 at 0.8380 0.0969 0.5787; neighbours 1 Re at 1.76 Å, 1 Dy at 2.30 Å
O ×4 at 0.5091 0.7362 0.2234; neighbours 1 Re at 1.76 Å, 1 Dy at 2.28 Å
O ×4 at 0.6874 0.2571 0.6975; neighbours 1 Re at 1.75 Å, 1 Dy at 2.35 Å
O ×4 at 0.5752 0.1110 0.5180; neighbours 1 Re at 1.71 Å
O ×4 at 0.9212 0.9317 0.0271; neighbours 1 Re at 1.70 Å
O ×4 at 0.5713 0.7657 0.4919; neighbours 1 O at 1.20 Å, 1 Dy at 2.77 Å
O ×4 at 0.6023 0.7720 0.5985; neighbours 1 O at 1.20 Å
O ×4 at 0.9053 0.9662 0.7815; neighbours 1 Dy at 2.65 Å
O ×4 at 0.5770 0.0180 0.2844; neighbours 1 Dy at 2.61 Å
Volume 332.4 Å³ per formula unit, formation energy −26.27 eV per formula unit

### Dy5Re2O12
Space group C2/m (No. 12), 38 atoms in the conventional cell
Cell: a = 12.378 Å, b = 5.615 Å, c = 7.470 Å, β = 107.83 °
Dy ×4 at 0.8131 0.0000 0.6709; neighbours 7 O at 2.25–2.43 Å
Dy ×4 at 0.8047 0.0000 0.1430; neighbours 7 O at 2.27–2.39 Å
Dy ×2 at 0.0000 0.5000 0.0000; neighbours 6 O at 2.20–2.30 Å
Re ×4 at 0.0000 0.2851 0.5000; neighbours 6 O at 1.96–2.07 Å, 1 Re at 2.41 Å
O ×4 at 0.9988 0.5000 0.7053; neighbours 2 Re at 1.96 Å, 1 Dy at 2.20 Å
O ×8 at 0.8462 0.2484 0.9264; neighbours 4 Dy at 2.27–2.31 Å
O ×4 at 0.9990 0.0000 0.3229; neighbours 2 Re at 2.07 Å, 2 Dy at 2.31–2.37 Å
O ×8 at 0.8344 0.2457 0.4153; neighbours 1 Re at 1.96 Å, 3 Dy at 2.25–2.43 Å
Volume 247.1 Å³ per formula unit, formation energy −60.28 eV per formula unit